Crystal structures of MgCu2W2O6F4 (calculated, ±7 meV/atom)

1) P1, 206.7 Å³ per formula unit, energy above the lowest 26 meV/atom; a = 3.826 Å, b = 5.772 Å, c = 9.922 Å, α = 86.3 °, β = 89.4 °, γ = 71.0 °
   Mg: 1 F at 1.90 Å, 4 O at 1.96–2.17 Å
   Cu: 2 O at 1.84–1.88 Å
   W: 4 O at 1.73–2.08 Å, 2 F at 1.88–2.15 Å
   O: 1 to 2 W at 1.73–2.08 Å, 0 to 1 Cu at 1.84–1.88 Å, 0 to 2 Mg at 1.96–2.17 Å
   F: 0 to 1 Mg at 1.90 Å, 1 W at 1.88–2.15 Å

2) P1, 202.5 Å³ per formula unit, energy above the lowest 0 meV/atom; a = 3.779 Å, b = 5.682 Å, c = 10.057 Å, α = 97.9 °, β = 90.2 °, γ = 108.5 °
   Mg: 3 F at 1.91–2.03 Å, 2 O at 2.09–2.11 Å
   Cu: 2 O at 1.83–1.97 Å, 0 to 1 F at 2.36 Å
   W: 4 O at 1.74–2.00 Å, 2 F at 2.04–2.22 Å
   O: 1 to 2 W at 1.74–2.00 Å, 0 to 1 Cu at 1.83–1.97 Å, 0 to 2 Mg at 2.09–2.11 Å
   F: 1 W at 2.04–2.22 Å, 0 to 1 Mg at 1.91–2.03 Å, 0 to 1 Cu at 2.36 Å

* * *

Crystal structures of Cu2WO4 (±5 kJ/mol)

a) P-1, 98.5 Å³ per formula unit, relative energy 459.0 kJ/mol; a = 6.688 Å, b = 7.230 Å, c = 8.634 Å, α = 75.6 °, β = 77.3 °, γ = 83.6 °
   Cu: 0 to 3 O at 1.96–2.32 Å, 2 to 3 Cu at 2.37–2.44 Å, 0 to 1 W at 2.54–2.74 Å
   W: 4 to 6 O at 1.72–2.11 Å, 0 to 2 Cu at 2.54–2.74 Å
   O: 0 to 3 W at 1.72–2.11 Å, 0 to 2 O at 1.42–1.45 Å, 0 to 2 Cu at 1.96–2.32 Å
b) P-1, 92.1 Å³ per formula unit, relative energy 86.9 kJ/mol; a = 7.167 Å, b = 7.439 Å, c = 8.130 Å, α = 104.2 °, β = 103.9 °, γ = 110.2 °
   Cu: 2 to 3 O at 1.83–2.46 Å
   W: 6 O at 1.76–2.25 Å
   O: 1 to 3 W at 1.76–2.25 Å, 0 to 3 Cu at 1.83–2.46 Å
c) P-1, 86.3 Å³ per formula unit, relative energy 41.4 kJ/mol; a = 5.840 Å, b = 7.727 Å, c = 8.869 Å, α = 106.1 °, β = 103.2 °, γ = 107.4 °
   Cu: 2 to 4 O at 1.84–2.30 Å
   W: 6 O at 1.74–2.26 Å
   O: 1 to 3 W at 1.74–2.26 Å, 0 to 3 Cu at 1.84–2.30 Å
d) P-1, 88.1 Å³ per formula unit, relative energy 0.0 kJ/mol; a = 5.858 Å, b = 7.913 Å, c = 8.207 Å, α = 110.6 °, β = 95.8 °, γ = 93.5 °
   Cu: 2 to 3 O at 1.85–2.34 Å
   W: 6 O at 1.74–2.22 Å
   O: 1 to 3 W at 1.74–2.22 Å, 1 to 2 Cu at 1.85–2.34 Å

* * *

Relaxed crystal structures (±0.03 eV per atom)

### MgCu2W2O8
Space group P2_1/c (No. 14), 52 atoms in the conventional cell
Cell: a = 6.535 Å, b = 8.337 Å, c = 12.557 Å, β = 94.54 °
Mg ×4 at 0.1133 0.8401 0.5555; neighbours 6 O at 2.04–2.18 Å
Cu ×4 at 0.7463 0.8188 0.3675; neighbours 5 O at 1.98–2.30 Å
Cu ×4 at 0.3773 0.9516 0.1043; neighbours 3 O at 1.93–2.28 Å
W ×4 at 0.0933 0.5465 0.3437; neighbours 5 O at 1.76–2.55 Å
W ×4 at 0.6353 0.9361 0.6300; neighbours 4 O at 1.75–1.82 Å
O ×4 at 0.0467 0.7646 0.9061; neighbours 1 W at 1.80 Å, 1 Mg at 2.08 Å, 1 Cu at 2.10 Å
O ×4 at 0.6669 0.9860 0.0953; neighbours 1 W at 1.76 Å, 1 Cu at 1.93 Å
O ×4 at 0.1779 0.4409 0.9701; neighbours 1 W at 1.82 Å, 2 Mg at 2.08–2.18 Å, 1 Cu at 2.30 Å
O ×4 at 0.0852 0.8924 0.1183; neighbours 1 W at 1.82 Å, 1 Cu at 1.99 Å, 1 Mg at 2.11 Å
O ×4 at 0.5495 0.1299 0.6573; neighbours 1 W at 1.75 Å, 1 Cu at 1.98 Å
O ×4 at 0.2442 0.1443 0.2502; neighbours 2 W at 1.77–2.55 Å, 1 Cu at 2.08 Å
O ×4 at 0.8668 0.4490 0.7952; neighbours 1 W at 1.79 Å, 1 Mg at 2.08 Å, 1 Cu at 2.30 Å
O ×4 at 0.4238 0.6830 0.0791; neighbours 1 W at 1.78 Å, 1 Mg at 2.04 Å, 1 Cu at 2.28 Å
Volume 170.5 Å³ per formula unit, formation energy -25.12 eV per formula unit

### MgCuYW2O8
Space group P1 (No. 1), 13 atoms in the conventional cell
Cell: a = 5.053 Å, b = 5.682 Å, c = 6.355 Å, α = 76.47 °, β = 88.77 °, γ = 66.57 °
Y ×1 at 0.6348 0.9227 0.6941; neighbours 6 O at 2.19–2.39 Å
Mg ×1 at 0.6167 0.9225 0.1928; neighbours 6 O at 2.01–2.14 Å
Cu ×1 at 0.2304 0.6504 0.5045; neighbours 3 O at 1.95–2.00 Å
W ×1 at 0.9282 0.3588 0.3860; neighbours 6 O at 1.75–2.71 Å
W ×1 at 0.3500 0.4653 0.0366; neighbours 6 O at 1.85–2.34 Å
O ×1 at 0.1302 0.1449 0.6252; neighbours 1 W at 1.75 Å, 1 Y at 2.35 Å
O ×1 at 0.6188 0.6657 0.4707; neighbours 1 W at 2.00 Å, 1 Cu at 2.00 Å, 1 Mg at 2.01 Å, 1 Y at 2.29 Å
O ×1 at 0.1858 0.2045 0.1741; neighbours 2 W at 1.96–2.00 Å, 1 Mg at 2.11 Å
O ×1 at 0.5634 0.6664 0.0291; neighbours 2 W at 1.85–2.71 Å, 1 Mg at 2.07 Å, 1 Y at 2.39 Å
O ×1 at 0.5810 0.1861 0.9083; neighbours 1 W at 1.91 Å, 1 Mg at 2.02 Å, 1 Y at 2.19 Å
O ×1 at 0.0901 0.6624 0.7913; neighbours 1 W at 1.87 Å, 1 Cu at 1.95 Å, 1 Y at 2.19 Å
O ×1 at 0.6485 0.2022 0.3532; neighbours 2 W at 1.98–2.34 Å, 1 Mg at 2.14 Å, 1 Y at 2.39 Å
O ×1 at 0.0432 0.6513 0.2348; neighbours 1 Cu at 1.97 Å, 2 W at 2.01–2.08 Å, 1 Mg at 2.07 Å
Volume 162.3 Å³ per formula unit, formation energy -30.11 eV per formula unit

* * *

Crystal structures of WOF4 (±7 meV/atom)

A) C2/c, 86.9 Å³ per formula unit, relative energy 7 meV/atom
   W: 1 O at 1.67 Å, 5 F at 1.83–2.29 Å
   O: 1 W at 1.67 Å
   F: 1 to 2 W at 1.83–2.29 Å

B) I4, 81.4 Å³ per formula unit, relative energy 0 meV/atom
   W: 2 O at 1.70–2.29 Å, 4 F at 1.84 Å
   O: 2 W at 1.70–2.29 Å
   F: 1 W at 1.84 Å

C) Pca2_1, 94.2 Å³ per formula unit, relative energy 15 meV/atom
   W: 1 O at 1.67 Å, 5 F at 1.82–2.26 Å
   O: 1 W at 1.67 Å
   F: 1 to 2 W at 1.82–2.26 Å

D) P-1, 86.4 Å³ per formula unit, relative energy 22 meV/atom
   W: 1 O at 1.67 Å, 5 F at 1.83–2.31 Å
   O: 1 W at 1.67 Å
   F: 1 to 2 W at 1.83–2.31 Å

E) P2_1/c, 84.4 Å³ per formula unit, relative energy 13 meV/atom
   W: 1 O at 1.67 Å, 5 F at 1.83–2.32 Å
   O: 1 W at 1.67 Å
   F: 1 to 2 W at 1.83–2.32 Å

F) P-1, 85.4 Å³ per formula unit, relative energy 20 meV/atom
   W: 1 O at 1.67 Å, 5 F at 1.83–2.32 Å
   O: 1 W at 1.67 Å
   F: 1 to 2 W at 1.83–2.32 Å

* * *

Mixtures of solids and their lowest-energy products at 0 K

WF6 + PdF2: no products of lower energy found

Ag2S + 3 NiS -> 2 Ag + Ni3S4
Formation energies (eV): Ag2S -0.31; NiS -0.95; Ag 0.00; Ni3S4 -3.33.
ΔE = 2×(0.00) + 1×(-3.33) − 1×(-0.31) − 3×(-0.95) = -0.17 ± 0.3 eV

PrCl3 + TaCl5: no products of lower energy found

3 TmI3 + Lu -> LuI3 + 3 TmI2
Formation energies (eV): TmI3 -5.9273; Lu 0.0000; LuI3 -5.7799; TmI2 -4.8319.
ΔE = 1×(-5.7799) + 3×(-4.8319) − 3×(-5.9273) − 1×(0.0000) ≈ -2.49 ± 0.3 eV

TbN + Lu -> Tb + LuN
Formation energies (eV): TbN -3.66; Lu 0.00; Tb 0.00; LuN -4.01.
ΔE = 1×(0.00) + 1×(-4.01) − 1×(-3.66) − 1×(0.00) = -0.35 ± 0.3 eV

Bi2Se3 + Sm2Se3: no products of lower energy found

3 TmBr3 + 2 Y -> 3 TmBr2 + Y2Br3
Formation energies (eV): TmBr3 -8.069; Y 0.000; TmBr2 -6.215; Y2Br3 -8.841.
ΔE = 3×(-6.215) + 1×(-8.841) − 3×(-8.069) − 2×(0.000) ≈ -3.28 ± 0.3 eV

Tb2S3 + 3 Ba -> 2 Tb + 3 BaS
Formation energies (eV): Tb2S3 -11.981; Ba 0.000; Tb 0.000; BaS -4.907.
ΔE = 2×(0.000) + 3×(-4.907) − 1×(-11.981) − 3×(0.000) ≈ -2.74 ± 0.3 eV

PdCl2 + PrCl3: no products of lower energy found

HfTe2 + 2 Mg -> Hf + 2 MgTe
Formation energies (eV): HfTe2 -2.97; Mg 0.00; Hf 0.00; MgTe -2.15.
ΔE = 1×(0.00) + 2×(-2.15) − 1×(-2.97) − 2×(0.00) = -1.33 ± 0.19 eV

* * *

WF6 + 2 La -> W + 2 LaF3   -17.15 ± 0.18 eV
HoCl3 + Pd: no products of lower energy found
RbBr + Sm: no products of lower energy found
XeF2 + CsF: no products of lower energy found
CCl4 + 4 Cs -> C + 4 CsCl   -16.94 ± 0.18 eV
6 PuS2 + 2 US3 -> 5 S + Pu2S3 + 2 Pu2US5   -0.31 ± 2 eV
HBr + NdBr3: no products of lower energy found
2 PdBr2 + Hf -> 2 Pd + HfBr4   -5.02 ± 0.14 eV
3 ZnS + 2 Pr -> 3 Zn + Pr2S3   -5.85 ± 0.3 eV
PrI3 + PbI2: no products of lower energy found